# Ternary oxides from P2O5 and oxides of the 3d metals (computed, ±18 kJ/mol)

Mn: reaction 2 MnO + P2O5 → Mn2P2O7; reaction energy per formula unit formed -368 kJ/mol; change in volume 0.9 %. Co: reaction 2 CoO + P2O5 → Co2P2O7; reaction energy per formula unit formed -310 kJ/mol; change in volume -8.5 %. Ni: reaction 2 NiO + P2O5 → Ni2P2O7; reaction energy per formula unit formed -273 kJ/mol; change in volume -2.7 %. Cu: reaction 2 CuO + P2O5 → Cu2P2O7; reaction energy per formula unit formed -250 kJ/mol; change in volume -0.3 %. Zn: reaction 2 ZnO + P2O5 → Zn2P2O7; reaction energy per formula unit formed -278 kJ/mol; change in volume 6.0 %.


# Ternary oxides from P2O5 and oxides of the alkaline earth metals (±0.4 eV)

Ca: reaction 2 CaO + 3 P2O5 ⟶ Ca2P6O17; energy per formula unit of product -6.80 eV. Sr: reaction 2 SrO + 3 P2O5 ⟶ Sr2P6O17; energy per formula unit of product -8.04 eV. Ba: reaction 2 BaO + 3 P2O5 ⟶ Ba2P6O17; energy per formula unit of product -8.85 eV.